ZnCl2 with chlorides of the alkali metals (computed, machine-learned potential, ±5 kJ/mol)

| element | reaction | energy per formula unit of product (kJ/mol) |
| --- | --- | --- |
| Li | 2 LiCl + ZnCl2 ⟶ Li2ZnCl4 | -6 |
| Na | 2 NaCl + ZnCl2 ⟶ Na2ZnCl4 | -11 |
| K | 2 KCl + ZnCl2 ⟶ K2ZnCl4 | -30 |
| Rb | 2 RbCl + ZnCl2 ⟶ Rb2ZnCl4 | -50 |
| Cs | 2 CsCl + ZnCl2 ⟶ Cs2ZnCl4 | -68 |

---

PrCl3 with chlorides of the alkali metals (±0.06 eV)

element,reaction,energy per formula unit of product (eV)
K,2 KCl + PrCl3 -> K2PrCl5,-0.33
Rb,2 RbCl + PrCl3 -> Rb2PrCl5,-0.44
Cs,2 CsCl + PrCl3 -> Cs2PrCl5,-0.45

---

CsCl with chlorides of the lanthanides (±1.3 kcal/mol)

element,reaction,energy per formula unit of product (kcal/mol),change in volume (%)
La,LaCl3 + 2 CsCl ⟶ Cs2LaCl5,-9,9.3
Pr,PrCl3 + 2 CsCl ⟶ Cs2PrCl5,-10,9.7
Eu,EuCl3 + 2 CsCl ⟶ Cs2EuCl5,-11,15.7
Gd,GdCl3 + 2 CsCl ⟶ Cs2GdCl5,-12,15.4
Dy,DyCl3 + 2 CsCl ⟶ Cs2DyCl5,-17,14.0
Ho,HoCl3 + 2 CsCl ⟶ Cs2HoCl5,-29,-0.8
Er,ErCl3 + 2 CsCl ⟶ Cs2ErCl5,-29,-1.2
Tm,TmCl3 + 2 CsCl ⟶ Cs2TmCl5,-20,6.8
Yb,YbCl3 + 2 CsCl ⟶ Cs2YbCl5,-21,12.8

---

RbCl with chlorides of the lanthanides (±0.06 eV)

element,reaction,reaction energy per formula unit formed (eV),change in volume (%)
La,LaCl3 + 2 RbCl = Rb2LaCl5,-0.36,-2.8
Ce,CeCl3 + 2 RbCl = Rb2CeCl5,-0.42,-2.8
Pr,PrCl3 + 2 RbCl = Rb2PrCl5,-0.44,-2.9
Nd,NdCl3 + 2 RbCl = Rb2NdCl5,-0.48,-2.8
Eu,EuCl3 + 2 RbCl = Rb2EuCl5,-0.58,-2.8
Gd,GdCl3 + 2 RbCl = Rb2GdCl5,-0.57,-2.7
Ho,HoCl3 + 2 RbCl = Rb2HoCl5,-0.95,-8.5
Er,ErCl3 + 2 RbCl = Rb2ErCl5,-0.97,-8.7
Tm,TmCl3 + 2 RbCl = Rb2TmCl5,-0.56,-1.7
Lu,LuCl3 + 2 RbCl = Rb2LuCl5,-1.00,-9.8

---

ZCl, Z = Na, K, Rb and Cs, space group Pm-3m (No. 221) (±0.03 eV/atom)

| compound | a (Å) | volume per formula unit (Å³) | Z–Cl distance (Å) | formation energy from the elements (eV/atom) |
| --- | --- | --- | --- | --- |
| NaCl | 3.442 | 40.8 | 2.98 | -1.976 |
| KCl | 3.728 | 51.8 | 3.23 | -2.214 |
| RbCl | 3.875 | 58.2 | 3.36 | -2.241 |
| CsCl | 4.070 | 67.4 | 3.52 | -2.300 |

---

Crystal structures

### Na3YCl6
Space group P2_1/c (No. 14), 20 atoms in the conventional cell
Cell: a = 6.752 Å, b = 7.215 Å, c = 12.012 Å, β = 123.10 °
Na ×2 at 0.5000 0.5000 0.5000; neighbours 6 Cl at 2.69–2.84 Å
Na ×4 at 0.2885 0.9199 0.2604; neighbours 7 Cl at 2.78–3.44 Å
Y ×2 at 0.0000 0.0000 0.5000; neighbours 6 Cl at 2.61–2.64 Å
Cl ×4 at 0.0969 0.9334 0.7409; neighbours 1 Y at 2.64 Å, 3 Na at 2.80–2.84 Å
Cl ×4 at 0.2517 0.3060 0.5813; neighbours 1 Y at 2.63 Å, 3 Na at 2.74–3.08 Å
Cl ×4 at 0.6163 0.3195 0.9343; neighbours 1 Y at 2.61 Å, 4 Na at 2.69–3.44 Å
Volume 245.1 Å³ per formula unit, formation energy -2.347 eV/atom

### NaYCl4
Space group P-1 (No. 2), 12 atoms in the conventional cell
Cell: a = 6.529 Å, b = 6.640 Å, c = 6.905 Å, α = 89.60 °, β = 88.12 °, γ = 79.25 °
Na ×2 at 0.2299 0.1911 0.5390; neighbours 7 Cl at 2.72–3.14 Å
Y ×2 at 0.7893 0.3006 0.0552; neighbours 7 Cl at 2.57–2.77 Å
Cl ×2 at 0.6079 0.2142 0.3728; neighbours 1 Y at 2.57 Å, 2 Na at 2.72–2.77 Å
Cl ×2 at 0.0936 0.0014 0.2097; neighbours 2 Y at 2.71–2.77 Å, 2 Na at 2.85–3.14 Å
Cl ×2 at 0.0515 0.5021 0.2460; neighbours 2 Y at 2.73 Å, 2 Na at 2.86–2.99 Å
Cl ×2 at 0.5708 0.6925 0.1171; neighbours 2 Y at 2.66–2.75 Å, 1 Na at 2.92 Å
Volume 147.0 Å³ per formula unit, formation energy -2.488 eV/atom

### Nb3Cl8
Space group P-3m1 (No. 164), 22 atoms in the conventional cell
Cell: a = 6.718 Å, c = 12.178 Å
Nb ×6 at 0.5279 0.0559 0.2465; neighbours 6 Cl at 2.42–2.63 Å, 2 Nb at 2.80 Å
Cl ×2 at 0.6667 0.3333 0.0973; neighbours 3 Nb at 2.43 Å
Cl ×2 at 0.3333 0.6667 0.3564; neighbours 3 Nb at 2.63 Å
Cl ×6 at 0.6712 0.8356 0.1358; neighbours 2 Nb at 2.52 Å
Cl ×6 at 0.3363 0.1681 0.3808; neighbours 2 Nb at 2.42 Å
Volume 238.0 Å³ per formula unit, formation energy -1.521 eV/atom

### Nb3Cl7
Space group Cmce (No. 64), 80 atoms in the conventional cell
Cell: a = 13.448 Å, b = 12.219 Å, c = 10.941 Å
Nb ×8 at 0.0000 0.1383 0.9001; neighbours 5 Cl at 2.42–2.93 Å, 4 Nb at 2.89 Å
Nb ×16 at 0.3906 0.5646 0.1123; neighbours 5 Cl at 2.43–2.63 Å, 2 Nb at 2.89 Å
Cl ×8 at 0.2500 0.6485 0.2500; neighbours 2 Nb at 2.63 Å
Cl ×16 at 0.8745 0.2420 0.0100; neighbours 2 Nb at 2.43–2.45 Å
Cl ×8 at 0.7535 0.5000 0.0000; neighbours 2 Nb at 2.43 Å
Cl ×8 at 0.0000 0.1527 0.2686; neighbours 3 Nb at 2.50–2.93 Å
Cl ×16 at 0.1247 0.4090 0.2490; neighbours 2 Nb at 2.42–2.44 Å
Volume 224.7 Å³ per formula unit, formation energy -1.477 eV/atom

### NbCl5
Space group C2/m (No. 12), 72 atoms in the conventional cell
Cell: a = 18.100 Å, b = 17.633 Å, c = 5.758 Å, β = 90.50 °
Nb ×8 at 0.6667 0.8883 0.4840; neighbours 6 Cl at 2.26–2.55 Å
Nb ×4 at 0.5000 0.3884 0.0000; neighbours 6 Cl at 2.25–2.55 Å
Cl ×8 at 0.5646 0.9025 0.2477; neighbours 1 Nb at 2.30 Å
Cl ×8 at 0.6100 0.8078 0.7292; neighbours 1 Nb at 2.26 Å
Cl ×8 at 0.4432 0.6923 0.7529; neighbours 1 Nb at 2.25 Å
Cl ×8 at 0.8978 0.0972 0.2300; neighbours 1 Nb at 2.30 Å
Cl ×4 at 0.9474 0.0000 0.7706; neighbours 2 Nb at 2.55 Å
Cl ×4 at 0.7192 0.0000 0.2577; neighbours 2 Nb at 2.55 Å
Cl ×8 at 0.7235 0.1924 0.2394; neighbours 1 Nb at 2.26 Å
Cl ×8 at 0.7689 0.0973 0.7195; neighbours 1 Nb at 2.30 Å
Cl ×4 at 0.6140 0.0000 0.7096; neighbours 2 Nb at 2.55 Å
Volume 153.1 Å³ per formula unit, formation energy -1.399 eV/atom

### Nd3NbCl3O6
Space group P6_3/m (No. 176), 26 atoms in the conventional cell
Cell: a = 9.180 Å, c = 5.307 Å
Nd ×6 at 0.0918 0.6852 0.7500; neighbours 6 O at 2.34–2.57 Å, 4 Cl at 2.94–2.99 Å
Nb ×2 at 0.6667 0.3333 0.7500; neighbours 6 O at 1.98 Å
Cl ×6 at 0.2397 0.0523 0.7500; neighbours 4 Nd at 2.94–2.99 Å
O ×12 at 0.5184 0.3626 0.5101; neighbours 1 Nb at 1.98 Å, 3 Nd at 2.34–2.57 Å
Volume 193.6 Å³ per formula unit, formation energy -3.165 eV/atom
Same arrangement of atoms: Sm3WCl3O6, Gd3WCl3O6, Pr3NbCl3O6, Nd3TaCl3O6

---

Average voltages against K, lowest structures at 0 K (±0.13 V)

| composition without K | step | K per unit of it | voltage against K metal (V) |
| --- | --- | --- | --- |
| CuCl3 | KCuCl3 to K2CuCl3 | 1 to 2 | 3.63 |
| FeCl3 | FeCl3 to KFeCl3 | 0 to 1 | 4.07 |
| MnZr6Cl14 | MnZr6Cl14 to KMnZr6Cl14 | 0 to 1 | 2.98 |
| MoCl6 | MoCl6 to K2MoCl6 | 0 to 2 | 4.56 |
| MoCl6 | K2MoCl6 to K3MoCl6 | 2 to 3 | 3.78 |
| NbCl6 | KNbCl6 to K2NbCl6 | 1 to 2 | 3.55 |
| SbCl5 | SbCl5 to K2SbCl5 | 0 to 2 | 4.22 |

---

TCl3, T = Pm, Sm, Ho, Er, Yb and Lu, space group P6_3/mmc (No. 194)

PmCl3: a 8.956 Å; c 3.750 Å; volume per formula unit 130.3 Å³; T–Cl distance 2.72 Å. SmCl3: a 8.987 Å; c 3.718 Å; volume per formula unit 130.0 Å³; T–Cl distance 2.71 Å. HoCl3: a 9.062 Å; c 3.586 Å; volume per formula unit 127.5 Å³; T–Cl distance 2.64 Å. ErCl3: a 9.069 Å; c 3.562 Å; volume per formula unit 126.9 Å³; T–Cl distance 2.63 Å. YbCl3: a 9.107 Å; c 3.517 Å; volume per formula unit 126.3 Å³; T–Cl distance 2.61 Å. LuCl3: a 9.105 Å; c 3.490 Å; volume per formula unit 125.3 Å³; T–Cl distance 2.60 Å.

---

KCl with chlorides of the 3d metals (±5 kJ/mol)

element  reaction                 reaction energy per formula unit formed (kJ/mol)  change in volume (%)
Co       CoCl2 + 2 KCl → K2CoCl4  -14                                               5.2
Cu       CuCl2 + 2 KCl → K2CuCl4  6                                                 2.8
Zn       ZnCl2 + 2 KCl → K2ZnCl4  -30                                               0.5

---

Crystal structures (±4 kJ/mol per atom)

### ZrSnCl6
Space group Pc (No. 7), 48 atoms in the conventional cell
Cell: a = 11.539 Å, b = 6.266 Å, c = 18.146 Å, β = 92.25 °
Zr ×2 at 0.5001 0.4674 0.9934
Zr ×2 at 0.6770 0.9846 0.8334
Zr ×2 at 0.9930 0.9731 0.5037
Sn ×2 at 0.3084 0.0011 0.6686
Sn ×2 at 0.8479 0.5228 0.1648
Sn ×2 at 0.1692 0.4873 0.8352
Cl ×2 at 0.1490 0.1448 0.7533
Cl ×2 at 0.6836 0.6576 0.7636
Cl ×2 at 0.9681 0.3484 0.9345
Cl ×2 at 0.3353 0.3661 0.5413
Cl ×2 at 0.8406 0.8611 0.5912
Cl ×2 at 0.8291 0.1644 0.4313
Cl ×2 at 0.3217 0.3519 0.2400
Cl ×2 at 0.8427 0.8698 0.2760
Cl ×2 at 0.1444 0.7987 0.5842
Cl ×2 at 0.6420 0.3363 0.5667
Cl ×2 at 0.5071 0.8295 0.5744
Cl ×2 at 0.0211 0.3003 0.5798
Cl ×2 at 0.1369 0.9049 0.9228
Cl ×2 at 0.6711 0.3008 0.9215
Cl ×2 at 0.0006 0.6551 0.7508
Cl ×2 at 0.5429 0.8474 0.2506
Cl ×2 at 0.3805 0.2914 0.8976
Cl ×2 at 0.5199 0.8001 0.9036
Volume 218.5 Å³ per formula unit, formation energy -1297 kJ/mol

---

### Sr9ThCl22
Space group Cm (No. 8), 64 atoms in the conventional cell
Cell: a = 6.984 Å, b = 35.019 Å, c = 7.050 Å, β = 91.21 °
Sr ×2 at 0.9250 0.5000 0.3992
Sr ×4 at 0.0078 0.6029 0.0121
Sr ×4 at 0.9990 0.7006 0.5030
Sr ×4 at 0.0028 0.7990 0.0018
Sr ×4 at 0.4895 0.6030 0.5051
Th ×2 at 0.1075 0.0000 0.8853
Cl ×4 at 0.7574 0.6489 0.2645
Cl ×4 at 0.2402 0.6506 0.7479
Cl ×4 at 0.2484 0.7515 0.2527
Cl ×4 at 0.3147 0.9419 0.6910
Cl ×4 at 0.2423 0.8482 0.7636
Cl ×4 at 0.7539 0.7503 0.7518
Cl ×4 at 0.6700 0.5547 0.1775
Cl ×4 at 0.6625 0.9358 0.3423
Cl ×2 at 0.9904 0.5000 0.9955
Cl ×4 at 0.7601 0.8449 0.2461
Cl ×4 at 0.8392 0.9425 0.8431
Cl ×2 at 0.5020 0.5000 0.5146
Volume 862.0 Å³ per formula unit, formation energy -8671 kJ/mol

---

### SrZnCl2
Space group Fd-3m (No. 227), 64 atoms in the conventional cell, origin choice 2
Cell: a = 12.834 Å
Sr ×16 at 0.0000 0.7500 0.2500
Zn ×16 at 0.5000 0.7500 0.2500
Cl ×32 at 0.7749 0.7749 0.2749
Volume 132.1 Å³ per formula unit, formation energy -682 kJ/mol

---

### TaCl4
Space group C2/m (No. 12), 20 atoms in the conventional cell
Cell: a = 11.713 Å, b = 6.744 Å, c = 8.115 Å, β = 131.67 °
Ta ×4 at 0.0000 0.7194 0.0000
Cl ×8 at 0.0291 0.7440 0.3081
Cl ×4 at 0.6887 0.5000 0.1585
Cl ×4 at 0.2832 0.0000 0.8180
Volume 119.7 Å³ per formula unit, formation energy -725 kJ/mol